Crystal structures (calculated, from a machine-learned potential, ±0.03 eV per atom)

Ba2MgB2O6
Space group R-3m (No. 166), 33 atoms in the conventional cell
Cell: a = 5.327 Å, c = 16.409 Å
Ba ×6; neighbours 12 O at 2.72–3.35 Å
Mg ×3; neighbours 6 O at 2.11 Å
B ×6; neighbours 3 O at 1.38 Å
O ×18; neighbours 1 B at 1.38 Å, 1 Mg at 2.11 Å, 4 Ba at 2.72–3.35 Å
Volume 134.4 Å³ per formula unit, formation energy -34.54 eV per formula unit

BaMgTiB2O6
Space group P1 (No. 1), 11 atoms in the conventional cell
Cell: a = 4.985 Å, b = 4.992 Å, c = 6.707 Å, α = 70.03 °, β = 75.45 °, γ = 62.19 °
Ba ×1; neighbours 9 O at 2.61–3.60 Å
Mg ×1; neighbours 4 O at 1.97–1.98 Å
Ti ×1; neighbours 6 O at 2.11–2.36 Å
B ×1; neighbours 3 O at 1.36–1.38 Å
B ×1; neighbours 3 O at 1.38 Å
O ×1; neighbours 1 B at 1.37 Å, 1 Ti at 2.11 Å, 2 Ba at 2.64–2.75 Å
O ×1; neighbours 1 B at 1.36 Å, 1 Ti at 2.20 Å, 2 Ba at 2.61–2.78 Å
O ×1; neighbours 1 B at 1.38 Å, 1 Mg at 1.97 Å, 1 Ti at 2.29 Å, 1 Ba at 2.88 Å
O ×1; neighbours 1 B at 1.38 Å, 1 Mg at 1.98 Å, 1 Ti at 2.25 Å, 1 Ba at 2.83 Å
O ×1; neighbours 1 B at 1.39 Å, 1 Mg at 1.97 Å, 1 Ti at 2.36 Å, 1 Ba at 2.87 Å
O ×1; neighbours 1 B at 1.38 Å, 1 Mg at 1.98 Å, 1 Ti at 2.14 Å, 2 Ba at 2.80–3.60 Å
Volume 137.9 Å³ per formula unit, formation energy -31.14 eV per formula unit